# Crystal structures (computed, machine-learned potential, ±0.05 eV/atom)

### Li2Mn2P3O12
Space group P1 (No. 1), 38 atoms in the conventional cell
Cell: a = 8.162 Å, b = 8.226 Å, c = 8.474 Å, α = 63.41 °, β = 89.94 °, γ = 60.27 °
Li ×1; neighbours 5 O at 1.98–2.16 Å
Li ×1; neighbours 4 O at 1.96–2.20 Å
Li ×1; neighbours 3 O at 1.86–1.96 Å
Li ×1; neighbours 5 O at 1.88–2.33 Å
Mn ×1; neighbours 6 O at 1.86–1.91 Å
Mn ×1; neighbours 6 O at 1.83–1.92 Å
Mn ×1; neighbours 6 O at 1.85–2.25 Å
Mn ×1; neighbours 6 O at 1.90–2.15 Å
P ×1; neighbours 4 O at 1.51–1.55 Å
P ×1; neighbours 4 O at 1.50–1.57 Å
P ×1; neighbours 4 O at 1.52–1.55 Å
P ×1; neighbours 4 O at 1.50–1.56 Å
P ×1; neighbours 4 O at 1.52–1.56 Å
P ×1; neighbours 4 O at 1.51–1.54 Å
O ×1; neighbours 1 P at 1.53 Å, 1 Mn at 1.86 Å
O ×1; neighbours 1 P at 1.52 Å, 1 Mn at 1.83 Å
O ×1; neighbours 1 P at 1.54 Å, 1 Mn at 1.91 Å, 1 Li at 1.96 Å
O ×1; neighbours 1 P at 1.54 Å, 1 Mn at 1.89 Å, 1 Li at 2.00 Å
O ×1; neighbours 1 P at 1.55 Å, 1 Mn at 1.91 Å, 1 Li at 2.10 Å
O ×1; neighbours 1 P at 1.54 Å, 1 Mn at 1.89 Å, 1 Li at 2.16 Å
O ×1; neighbours 1 P at 1.52 Å, 1 Mn at 1.87 Å
O ×1; neighbours 1 P at 1.55 Å, 1 Mn at 1.92 Å, 1 Li at 1.98 Å
O ×1; neighbours 1 P at 1.56 Å, 1 Mn at 1.90 Å, 1 Li at 2.02 Å
O ×1; neighbours 1 P at 1.56 Å, 1 Mn at 1.87 Å, 1 Li at 2.10 Å
O ×1; neighbours 1 P at 1.54 Å, 1 Mn at 2.00 Å, 1 Li at 2.03 Å
O ×1; neighbours 1 P at 1.53 Å, 1 Mn at 1.88 Å
O ×1; neighbours 1 P at 1.52 Å, 1 Mn at 1.90 Å
O ×1; neighbours 1 P at 1.56 Å, 1 Mn at 1.88 Å
O ×1; neighbours 1 P at 1.51 Å, 1 Li at 1.88 Å, 1 Mn at 2.11 Å
O ×1; neighbours 1 P at 1.52 Å, 2 Li at 1.90–2.12 Å, 1 Mn at 2.25 Å
O ×1; neighbours 1 P at 1.53 Å, 1 Li at 1.90 Å, 1 Mn at 1.95 Å
O ×1; neighbours 1 P at 1.51 Å, 1 Mn at 1.91 Å
O ×1; neighbours 1 P at 1.52 Å, 1 Mn at 1.88 Å, 1 Li at 2.33 Å
O ×1; neighbours 1 P at 1.57 Å, 1 Mn at 1.86 Å, 1 Li at 1.95 Å
O ×1; neighbours 1 P at 1.54 Å, 1 Mn at 1.94 Å, 1 Li at 1.96 Å
O ×1; neighbours 1 P at 1.50 Å, 1 Li at 1.86 Å, 1 Mn at 2.15 Å
O ×1; neighbours 1 P at 1.50 Å, 1 Mn at 1.85 Å
O ×1; neighbours 1 P at 1.51 Å, 1 Mn at 2.09 Å, 1 Li at 2.20 Å
Volume 211.8 Å³ per formula unit, formation energy -2.370 eV/atom

### Ti3Cd
Space group Pm-3m (No. 221), 4 atoms in the conventional cell
Cell: a = 4.142 Å
Ti ×3; neighbours 4 Cd at 2.93 Å, 8 Ti at 2.93 Å
Cd ×1; neighbours 12 Ti at 2.93 Å
Volume 71.1 Å³ per formula unit, formation energy 0.021 eV/atom
Same arrangement of atoms: Sr3U, Pd3Sn, Ga3Ge, Au3Cd

### YbGdRh2
Space group Fm-3m (No. 225), 16 atoms in the conventional cell
Cell: a = 6.766 Å
Yb ×4; neighbours 8 Rh at 2.93 Å, 6 Gd at 3.38 Å
Gd ×4; neighbours 8 Rh at 2.93 Å, 6 Yb at 3.38 Å, 12 Gd at 4.78 Å
Rh ×8; neighbours 4 Gd at 2.93 Å, 4 Yb at 2.93 Å, 6 Rh at 3.38 Å
Volume 77.4 Å³ per formula unit, formation energy -0.675 eV/atom
Same arrangement of atoms: ErNbOs2, ErRh2Pb, ZrRu2Si, SmErRh2

### HoCo4B4
Space group P4_2/nmc (No. 137), 18 atoms in the conventional cell
Cell: a = 4.994 Å, c = 6.956 Å
Ho ×2; neighbours 12 Co at 2.81–2.96 Å, 12 B at 2.87 Å
Co ×8; neighbours 5 B at 2.04–2.10 Å, 6 Co at 2.46–2.96 Å, 3 Ho at 2.81–2.96 Å
B ×8; neighbours 1 B at 1.74 Å, 5 Co at 2.04–2.10 Å, 3 Ho at 2.87 Å
Volume 86.7 Å³ per formula unit, formation energy -0.466 eV/atom
Same arrangement of atoms: NdRh4B4, TmRh4B4, HoRh4B4, TmIr4B4